Relaxed crystal structures (calculated, ±0.07 eV per atom)

Ca2ScTaO6
Space group P2_1/c (No. 14), 20 atoms in the conventional cell
Cell: a = 5.476 Å, b = 5.640 Å, c = 9.553 Å, β = 124.93 °
Ca ×4 at 0.2365 0.4501 0.7487; neighbours 8 O at 2.33–2.79 Å
Sc ×2 at 0.0000 0.0000 0.5000; neighbours 6 O at 2.09 Å
Ta ×2 at 0.5000 0.0000 0.0000; neighbours 6 O at 1.98 Å
O ×4 at 0.3533 0.0332 0.7571; neighbours 1 Ta at 1.98 Å, 1 Sc at 2.09 Å, 2 Ca at 2.33–2.43 Å
O ×4 at 0.8402 0.6966 0.5486; neighbours 1 Ta at 1.98 Å, 1 Sc at 2.09 Å, 3 Ca at 2.35–2.75 Å
O ×4 at 0.7466 0.2107 0.5529; neighbours 1 Ta at 1.99 Å, 1 Sc at 2.10 Å, 3 Ca at 2.36–2.79 Å
Volume 120.9 Å³ per formula unit, formation energy -35.63 eV per formula unit

Pu2Ni2Sn
Space group P4/mbm (No. 127), 10 atoms in the conventional cell
Cell: a = 7.186 Å, c = 3.794 Å
Pu ×4 at 0.6759 0.8241 0.5000; neighbours 6 Ni at 2.79–2.89 Å, 4 Sn at 3.26 Å, 7 Pu at 3.58–3.79 Å
Ni ×4 at 0.6233 0.1233 0.0000; neighbours 1 Ni at 2.51 Å, 6 Pu at 2.79–2.89 Å, 2 Sn at 2.85 Å
Sn ×2 at 0.5000 0.5000 0.0000; neighbours 4 Ni at 2.85 Å, 8 Pu at 3.26 Å
Volume 98.0 Å³ per formula unit, formation energy -2.49 eV per formula unit

SrCa7Mn7TiO21
Space group P1 (No. 1), 148 atoms in the conventional cell
Cell: a = 10.784 Å, b = 10.807 Å, c = 15.071 Å, α = 90.24 °, β = 90.32 °, γ = 90.91 °
Sr: neighbours 8 to 11 O at 2.32–3.36 Å
Ca: neighbours 7 to 12 O at 2.23–3.15 Å
Ti: neighbours 4 to 6 O at 1.77–2.58 Å
Mn: neighbours 4 to 6 O at 1.82–2.30 Å
O: neighbours 0 to 2 Mn at 1.82–2.30 Å, 0 to 4 Ca at 2.23–3.15 Å, 0 to 2 Sr at 2.32–3.36 Å, 0 to 2 Ti at 1.77–2.58 Å
Volume 439.1 Å³ per formula unit, formation energy -98.89 eV per formula unit